Relaxed crystal structures (computed, ±1.2 kcal/mol per atom)

TmRu2Sn
Space group Fm-3m (No. 225), 16 atoms in the conventional cell
Cell: a = 6.484 Å
Tm ×4 at 0.0000 0.0000 0.0000; neighbours 8 Ru at 2.81 Å, 6 Sn at 3.24 Å, 12 Tm at 4.58 Å
Sn ×4 at 0.0000 0.5000 0.0000; neighbours 8 Ru at 2.81 Å, 6 Tm at 3.24 Å
Ru ×8 at 0.2500 0.7500 0.7500; neighbours 4 Sn at 2.81 Å, 4 Tm at 2.81 Å, 6 Ru at 3.24 Å
Volume 68.1 Å³ per formula unit, formation energy -43 kcal/mol
Same arrangement of atoms: LuNpRu2, BeHfRh2

Sb2S2O
Space group P-1 (No. 2), 20 atoms in the conventional cell
Cell: a = 5.770 Å, b = 8.111 Å, c = 10.653 Å, α = 101.00 °, β = 102.92 °, γ = 110.62 °
Sb ×2 at 0.3198 0.3486 0.0858; neighbours 3 S at 2.44–2.61 Å
Sb ×2 at 0.3662 0.8737 0.1446; neighbours 3 S at 2.45–2.50 Å
Sb ×2 at 0.9861 0.3394 0.3695; neighbours 3 O at 2.01–2.15 Å, 1 S at 2.49 Å
Sb ×2 at 0.9624 0.8319 0.3680; neighbours 3 O at 2.01–2.17 Å, 1 S at 2.47 Å
S ×2 at 0.7731 0.4815 0.0909; neighbours 2 Sb at 2.44–2.61 Å
S ×2 at 0.7755 0.9526 0.0909; neighbours 2 Sb at 2.45–2.58 Å
S ×2 at 0.4990 0.8099 0.7027; neighbours 2 Sb at 2.49–2.50 Å
S ×2 at 0.5181 0.2909 0.6926; neighbours 2 Sb at 2.47–2.50 Å
O ×2 at 0.9239 0.5856 0.4285; neighbours 3 Sb at 2.01–2.17 Å
O ×2 at 0.9684 0.1017 0.4313; neighbours 3 Sb at 2.01–2.15 Å
Volume 108.6 Å³ per formula unit, formation energy -81 kcal/mol

BaMnInWO6
Space group F-43m (No. 216), 40 atoms in the conventional cell
Cell: a = 8.023 Å
Ba ×4 at 0.5000 0.0000 0.0000; neighbours 12 O at 2.84 Å
Mn ×4 at 0.2500 0.7500 0.7500; neighbours 6 O at 2.09 Å
In ×4 at 0.5000 0.5000 0.0000; neighbours 12 O at 2.84 Å
W ×4 at 0.2500 0.7500 0.2500; neighbours 6 O at 1.92 Å
O ×24 at 0.5107 0.7500 0.7500; neighbours 1 W at 1.92 Å, 1 Mn at 2.09 Å, 2 Ba at 2.84 Å, 2 In at 2.84 Å
Volume 129.1 Å³ per formula unit, formation energy -506 kcal/mol
Same arrangement of atoms: NdEuZrTiO6, KLaDyNbO6, BaCaTbSnO6, NaBaBiZrO6

Mg7Si4
Space group Pm (No. 6), 22 atoms in the conventional cell
Cell: a = 8.314 Å, b = 3.616 Å, c = 15.003 Å, β = 95.48 °
Mg ×1 at 0.1134 0.5000 0.1291; neighbours 6 Si at 2.73–3.08 Å, 5 Mg at 3.04–3.34 Å
Mg ×1 at 0.4836 0.5000 0.4701; neighbours 1 Si at 2.91 Å, 9 Mg at 3.07–3.33 Å
Mg ×1 at 0.3624 0.0000 0.6173; neighbours 3 Si at 2.75–2.83 Å, 8 Mg at 3.03–3.35 Å
Mg ×1 at 0.6037 0.0000 0.3190; neighbours 4 Si at 2.69–2.98 Å, 6 Mg at 3.09–3.21 Å
Mg ×1 at 0.6079 0.5000 0.1421; neighbours 4 Si at 2.86–3.07 Å, 7 Mg at 3.17–3.47 Å
Mg ×1 at 0.2690 0.5000 0.7891; neighbours 4 Si at 2.78–3.14 Å, 5 Mg at 2.96–3.34 Å
Mg ×1 at 0.7584 0.0000 0.5929; neighbours 4 Si at 2.81–3.06 Å, 7 Mg at 3.11–3.35 Å
Mg ×1 at 0.1670 0.0000 0.4308; neighbours 4 Si at 2.86–3.14 Å, 7 Mg at 3.10–3.32 Å
Mg ×1 at 0.3361 0.0000 0.9998; neighbours 1 Si at 2.80 Å, 8 Mg at 3.13–3.47 Å
Mg ×1 at 0.8425 0.0000 0.0391; neighbours 2 Si at 2.76–2.95 Å, 8 Mg at 3.03–3.17 Å
Mg ×1 at 0.6042 0.5000 0.9302; neighbours 4 Si at 2.78–2.96 Å, 6 Mg at 3.04–3.34 Å
Mg ×1 at 0.0368 0.5000 0.9272; neighbours 3 Si at 2.77–2.85 Å, 6 Mg at 2.96–3.18 Å
Mg ×1 at 0.8416 0.5000 0.4352; neighbours 1 Si at 2.65 Å, 8 Mg at 3.00–3.26 Å
Mg ×1 at 0.0686 0.5000 0.6032; neighbours 1 Si at 2.72 Å, 8 Mg at 3.00–3.32 Å
Si ×1 at 0.8219 0.0000 0.8414; neighbours 3 Si at 2.40–2.52 Å, 5 Mg at 2.77–2.96 Å
Si ×1 at 0.8818 0.0000 0.2237; neighbours 2 Si at 2.37 Å, 6 Mg at 2.76–3.08 Å
Si ×1 at 0.3186 0.5000 0.2899; neighbours 3 Si at 2.42–2.49 Å, 6 Mg at 2.82–3.14 Å
Si ×1 at 0.5859 0.5000 0.6910; neighbours 3 Si at 2.44–2.61 Å, 5 Mg at 2.75–3.14 Å
Si ×1 at 0.5241 0.0000 0.7920; neighbours 3 Si at 2.44–2.52 Å, 5 Mg at 2.78–2.83 Å
Si ×1 at 0.3614 0.0000 0.1871; neighbours 2 Si at 2.42 Å, 6 Mg at 2.69–2.86 Å
Si ×1 at 0.0217 0.5000 0.2988; neighbours 3 Si at 2.37–2.49 Å, 4 Mg at 2.65–2.86 Å
Si ×1 at 0.8928 0.5000 0.7472; neighbours 3 Si at 2.40–2.61 Å, 5 Mg at 2.72–3.13 Å
Volume 224.5 Å³ per formula unit, formation energy 26 kcal/mol

Ca3Rh2Ge3O12
Space group Ia-3d (No. 230), 160 atoms in the conventional cell
Cell: a = 12.300 Å
Ca ×24 at 0.1250 0.0000 0.2500; neighbours 8 O at 2.38–2.48 Å
Ge ×24 at 0.3750 0.0000 0.2500; neighbours 4 O at 1.76 Å
Rh ×16 at 0.5000 0.5000 0.5000; neighbours 6 O at 2.04 Å
O ×96 at 0.0967 0.1967 0.2840; neighbours 1 Ge at 1.76 Å, 1 Rh at 2.04 Å, 2 Ca at 2.38–2.48 Å
Volume 232.6 Å³ per formula unit, formation energy -1042 kcal/mol
Same arrangement of atoms: Gd3Sc2Al3O12, Y3In2Ga3O12, Mg3Sc2Si3O12, Li3Dy3Te2O12

Y5Ir4Si10
Space group P4/mbm (No. 127), 38 atoms in the conventional cell
Cell: a = 12.547 Å, c = 4.237 Å
Y ×2 at 0.0000 0.0000 0.0000; neighbours 12 Si at 2.89–3.25 Å, 4 Ir at 3.08 Å, 2 Y at 4.24 Å
Y ×4 at 0.1752 0.6752 0.5000; neighbours 8 Si at 2.86–3.02 Å, 4 Ir at 3.05 Å, 5 Y at 3.71–4.24 Å
Y ×4 at 0.3859 0.8859 0.5000; neighbours 10 Si at 3.16–3.22 Å, 4 Ir at 3.23 Å, 6 Y at 3.71–4.24 Å
Si ×4 at 0.0666 0.5666 0.0000; neighbours 1 Si at 2.36 Å, 2 Ir at 2.44 Å, 6 Y at 2.86–3.16 Å
Si ×8 at 0.1636 0.2010 0.0000; neighbours 2 Ir at 2.37–2.49 Å, 1 Si at 2.40 Å, 5 Y at 2.95–3.25 Å
Si ×8 at 0.1572 0.0020 0.5000; neighbours 2 Ir at 2.40 Å, 4 Y at 2.89–3.22 Å
Ir ×8 at 0.2445 0.0199 0.0000; neighbours 5 Si at 2.37–2.49 Å, 5 Y at 3.05–3.23 Å
Volume 333.5 Å³ per formula unit, formation energy -400 kcal/mol
Same arrangement of atoms: Lu5Ir4Si10, Ho5Ir4Si10, Tb5Rh4Ge10, Sc5Rh4Si10

KLiSe
Space group P4/nmm (No. 129), 6 atoms in the conventional cell, origin choice 2
Cell: a = 4.459 Å, c = 7.147 Å
K ×2 at 0.2500 0.2500 0.6605; neighbours 6 Se at 3.32–3.81 Å
Li ×2 at 0.2500 0.7500 0.0000; neighbours 4 Se at 2.63 Å
Se ×2 at 0.2500 0.2500 0.1941; neighbours 4 Li at 2.63 Å, 6 K at 3.32–3.81 Å
Volume 71.0 Å³ per formula unit, formation energy -98 kcal/mol

Na3GaTi3P6O24
Space group P1 (No. 1), 111 atoms in the conventional cell
Cell: a = 8.499 Å, b = 8.517 Å, c = 21.553 Å, α = 90.19 °, β = 90.06 °, γ = 119.87 °
Na: neighbours 6 to 8 O at 2.27–2.80 Å
Ti: neighbours 6 O at 1.85–2.03 Å
Ga: neighbours 6 O at 1.88–2.04 Å
P: neighbours 4 O at 1.50–1.56 Å
O: neighbours 1 P at 1.50–1.56 Å, 0 to 1 Ga at 1.88–2.04 Å, 0 to 2 Na at 2.27–2.80 Å, 0 to 1 Ti at 1.85–2.03 Å
Volume 451.0 Å³ per formula unit, formation energy -2340 kcal/mol